Crystal structures (calculated, ±3 kJ/mol per atom)

### LiCoP2O7
Space group P1 (No. 1), 22 atoms in the conventional cell
Cell: a = 5.000 Å, b = 6.657 Å, c = 7.988 Å, α = 68.53 °, β = 86.98 °, γ = 87.48 °
Li ×1 at 0.2828 0.8182 0.9888
Li ×1 at 0.7826 0.1884 0.4313
Co ×1 at 0.7610 0.7971 0.2717
Co ×1 at 0.2395 0.2276 0.7265
P ×1 at 0.7162 0.5391 0.6945
P ×1 at 0.2838 0.4597 0.3032
P ×1 at 0.2366 0.1104 0.1752
P ×1 at 0.7682 0.8959 0.8266
O ×1 at 0.8229 0.6999 0.5176
O ×1 at 0.6997 0.6614 0.8324
O ×1 at 0.8981 0.3462 0.7754
O ×1 at 0.1468 0.2999 0.4702
O ×1 at 0.5891 0.0579 0.6904
O ×1 at 0.4397 0.9669 0.3012
O ×1 at 0.4294 0.4775 0.6866
O ×1 at 0.0635 0.9328 0.7789
O ×1 at 0.9490 0.0668 0.2499
O ×1 at 0.1224 0.6671 0.2175
O ×1 at 0.6908 0.8665 0.0203
O ×1 at 0.2872 0.3542 0.1520
O ×1 at 0.5746 0.4954 0.3262
O ×1 at 0.2711 0.1068 0.9881
Volume 123.5 Å³ per formula unit, formation energy -2335 kJ/mol

### LiCoP2O7
Space group P2_1/c (No. 14), 44 atoms in the conventional cell
Cell: a = 6.898 Å, b = 8.076 Å, c = 9.592 Å, β = 111.18 °
Li ×4 at 0.1704 0.8628 0.7453
Co ×4 at 0.2258 0.0023 0.2492
P ×4 at 0.7961 0.6802 0.5572
P ×4 at 0.6141 0.2147 0.4456
O ×4 at 0.1277 0.1506 0.3771
O ×4 at 0.2123 0.1644 0.1020
O ×4 at 0.7435 0.1810 0.6085
O ×4 at 0.2582 0.8096 0.1260
O ×4 at 0.4346 0.3394 0.4447
O ×4 at 0.9136 0.9595 0.1575
O ×4 at 0.5218 0.4400 0.8579
Volume 124.6 Å³ per formula unit, formation energy -2366 kJ/mol

### LiCo2P3O12
Space group P-1 (No. 2), 36 atoms in the conventional cell
Cell: a = 8.226 Å, b = 8.236 Å, c = 8.727 Å, α = 92.07 °, β = 117.39 °, γ = 118.29 °
Li ×2 at 0.8114 0.0746 0.1400
Co ×2 at 0.2707 0.1222 0.4231
Co ×2 at 0.6981 0.3541 0.0612
P ×2 at 0.4989 0.0396 0.2484
P ×2 at 0.1925 0.4459 0.2389
P ×2 at 0.7851 0.7522 0.2514
O ×2 at 0.6870 0.1437 0.9179
O ×2 at 0.3704 0.1988 0.8859
O ×2 at 0.7275 0.5157 0.8931
O ×2 at 0.6768 0.1785 0.2175
O ×2 at 0.3989 0.1395 0.2877
O ×2 at 0.6061 0.9851 0.4170
O ×2 at 0.1216 0.2438 0.2535
O ×2 at 0.0203 0.4873 0.1998
O ×2 at 0.6981 0.5361 0.1901
O ×2 at 0.1791 0.1972 0.5608
O ×2 at 0.9957 0.1224 0.7338
O ×2 at 0.5766 0.3960 0.5939
Volume 218.6 Å³ per formula unit, formation energy -3142 kJ/mol

### LiCoP3O9
Space group P-1 (No. 2), 28 atoms in the conventional cell
Cell: a = 6.416 Å, b = 6.765 Å, c = 7.194 Å, α = 102.89 °, β = 92.55 °, γ = 90.82 °
Li ×2 at 0.8572 0.4128 0.1670
Co ×2 at 0.1481 0.0912 0.8604
P ×2 at 0.8607 0.7730 0.5463
P ×2 at 0.3498 0.4477 0.2065
P ×2 at 0.3421 0.8909 0.2194
O ×2 at 0.4467 0.0499 0.8193
O ×2 at 0.5632 0.3905 0.1596
O ×2 at 0.0503 0.8065 0.6787
O ×2 at 0.3339 0.6848 0.2820
O ×2 at 0.1119 0.2835 0.6632
O ×2 at 0.8315 0.1028 0.9285
O ×2 at 0.8268 0.6257 0.9382
O ×2 at 0.2903 0.3924 0.4037
O ×2 at 0.2757 0.0297 0.4160
Volume 152.0 Å³ per formula unit, formation energy -3191 kJ/mol

### Li2CoP4O12
Space group Pnma (No. 62), 76 atoms in the conventional cell
Cell: a = 9.278 Å, b = 9.174 Å, c = 9.970 Å
Li ×8 at 0.5082 0.5980 0.3285
Co ×4 at 0.4876 0.2500 0.3023
P ×4 at 0.6914 0.2500 0.8915
P ×8 at 0.2079 0.4598 0.3873
P ×4 at 0.7724 0.2500 0.4835
O ×4 at 0.9044 0.7500 0.2731
O ×8 at 0.8850 0.5747 0.7302
O ×4 at 0.3495 0.2500 0.6269
O ×8 at 0.8664 0.4333 0.1219
O ×4 at 0.6123 0.2500 0.4728
O ×8 at 0.1767 0.6237 0.4188
O ×8 at 0.3560 0.6152 0.0180
O ×4 at 0.3620 0.2500 0.1379
Volume 212.1 Å³ per formula unit, formation energy -4445 kJ/mol

### LiCoPO4
Space group Pna2_1 (No. 33), 28 atoms in the conventional cell
Cell: a = 10.860 Å, b = 6.131 Å, c = 4.965 Å
Li ×4 at 0.1669 0.9641 0.7544
Co ×4 at 0.5832 0.7971 0.2564
P ×4 at 0.1723 0.4601 0.7491
O ×4 at 0.0926 0.2584 0.8201
O ×4 at 0.1101 0.6667 0.8637
O ×4 at 0.1982 0.9360 0.3683
O ×4 at 0.1795 0.4802 0.4421
Volume 82.6 Å³ per formula unit, formation energy -1529 kJ/mol

---

Li6Co5P8O28 polymorphs (±7 kcal/mol)

a) P-1, 521.6 Å³ per formula unit, energy above the lowest 21.3 kcal/mol
   Li: 3 to 6 O at 1.90–2.40 Å
   Co: 6 O at 2.01–2.53 Å
   P: 4 O at 1.49–1.62 Å
   O: 1 to 2 P at 1.49–1.62 Å, 0 to 2 Li at 1.90–2.40 Å, 0 to 2 Co at 2.01–2.53 Å
b) P-1, 490.9 Å³ per formula unit, energy above the lowest 0.0 kcal/mol
   Li: 4 to 6 O at 1.88–2.23 Å
   Co: 5 to 6 O at 2.00–2.22 Å
   P: 4 O at 1.49–1.62 Å
   O: 1 to 2 P at 1.49–1.62 Å, 0 to 2 Co at 2.00–2.22 Å, 0 to 2 Li at 1.88–2.23 Å
c) P-1, 518.7 Å³ per formula unit, energy above the lowest 27.5 kcal/mol
   Li: 3 to 6 O at 1.84–2.46 Å
   O: 1 to 2 P at 1.49–1.62 Å, 0 to 2 Li at 1.84–2.46 Å, 0 to 2 Co at 1.99–2.51 Å
   P: 4 O at 1.49–1.62 Å
   Co: 6 O at 1.99–2.51 Å

---

Li3Co2P3O12 polymorphs (±13 kJ/mol)

a) P2_1/c, 219.7 Å³ per formula unit, relative energy 14.0 kJ/mol
   Li: 4 to 5 O at 1.85–2.18 Å
   Co: 6 O at 1.81–2.15 Å
   P: 4 O at 1.51–1.54 Å
   O: 1 P at 1.51–1.54 Å, 0 to 2 Li at 1.85–2.18 Å, 1 Co at 1.81–2.15 Å

b) R-3, 210.7 Å³ per formula unit, relative energy 0.8 kJ/mol
   Li: 4 O at 1.88–2.12 Å
   Co: 6 O at 1.90–2.04 Å
   P: 4 O at 1.50–1.58 Å
   O: 1 P at 1.50–1.58 Å, 1 Co at 1.90–2.04 Å, 0 to 2 Li at 1.88–2.12 Å

c) P-1, 216.9 Å³ per formula unit, relative energy 36.9 kJ/mol
   Li: 4 to 5 O at 1.90–2.23 Å
   Co: 6 O at 1.82–2.11 Å
   P: 4 O at 1.52–1.56 Å
   O: 1 P at 1.52–1.56 Å, 1 Co at 1.82–2.11 Å, 0 to 2 Li at 1.90–2.23 Å

d) P2_1/c, 215.7 Å³ per formula unit, relative energy 0.0 kJ/mol
   Li: 4 to 5 O at 1.90–2.37 Å
   Co: 6 O at 1.81–2.19 Å
   P: 4 O at 1.50–1.55 Å
   O: 1 P at 1.50–1.55 Å, 0 to 2 Li at 1.90–2.37 Å, 1 Co at 1.81–2.19 Å

---

Mg2Co3QS8 (R-3m), Q = Ti, V, Cr and Mn (±0.03 eV/atom)

| compound | a (Å) | c (Å) | volume per formula unit (Å³) | formation energy from the elements (eV/atom) |
| --- | --- | --- | --- | --- |
| Mg2Co3TiS8 | 7.021 | 17.043 | 242.5 | -0.939 |
| Mg2Co3VS8 | 6.978 | 17.077 | 240.1 | -0.862 |
| Mg2Co3CrS8 | 6.949 | 17.067 | 237.9 | -0.863 |
| Mg2Co3MnS8 | 6.957 | 17.153 | 239.6 | -0.821 |

---

CoGS (P2_13), G = P, As and Sb (±0.03 eV per atom)

- CoPS: a 5.394 Å, volume per formula unit 39.2 Å³, G–S distance 2.14 Å, formation energy -1.96 eV per formula unit
- CoAsS: a 5.547 Å, volume per formula unit 42.7 Å³, G–S distance 2.28 Å, formation energy -1.68 eV per formula unit
- CoSbS: a 5.810 Å, volume per formula unit 49.0 Å³, G–S distance 2.49 Å, formation energy -1.43 eV per formula unit

---

Lowest-energy products of mixtures of solids, 0 K

Co2S3 + 2 US3 = 2 CoS2 + U2S5
Formation energies (eV): Co2S3 -2.587; US3 -5.691; CoS2 -1.495; U2S5 -11.196.
ΔE = 2×(-1.495) + 1×(-11.196) − 1×(-2.587) − 2×(-5.691) ≈ -0.22 ± 0.3 eV

XeF4 + PdF4: no products of lower energy found

SrBr2 + Cd: no products of lower energy found

---

Crystal structures (±0.05 eV/atom)

MgCo4S8
Space group R3m (No. 160), 39 atoms in the conventional cell
Cell: a = 6.574 Å, c = 17.471 Å
Mg ×3 at 0.6667 0.3333 0.8314; neighbours 6 S at 2.54 Å
Co ×9 at 0.8393 0.6785 0.6671; neighbours 6 S at 2.24–2.27 Å
Co ×3 at 0.0000 0.0000 0.9978; neighbours 6 S at 2.26 Å
S ×9 at 0.4995 0.9990 0.7347; neighbours 3 Co at 2.26 Å, 1 Mg at 2.54 Å
S ×9 at 0.3346 0.1673 0.9287; neighbours 3 Co at 2.24 Å, 1 Mg at 2.54 Å
S ×3 at 0.0000 0.0000 0.7430; neighbours 3 Co at 2.26 Å
S ×3 at 0.3333 0.6667 0.9355; neighbours 3 Co at 2.27 Å
Volume 217.9 Å³ per formula unit, formation energy -0.527 eV/atom

Ba3SbN
Space group P6_3/mmc (No. 194), 10 atoms in the conventional cell
Cell: a = 7.493 Å, c = 6.602 Å
Ba ×6 at 0.6782 0.8391 0.2500; neighbours 2 N at 2.66 Å, 4 Sb at 3.75–3.99 Å
Sb ×2 at 0.6667 0.3333 0.2500; neighbours 12 Ba at 3.75–3.99 Å
N ×2 at 0.0000 0.0000 0.5000; neighbours 6 Ba at 2.66 Å
Volume 160.5 Å³ per formula unit, formation energy -1.022 eV/atom

Li3LaBi2
Space group P-3m1 (No. 164), 6 atoms in the conventional cell
Cell: a = 4.670 Å, c = 7.498 Å
Li ×2 at 0.6667 0.3333 0.3548; neighbours 4 Bi at 2.79–2.90 Å, 3 Li at 2.91 Å, 3 La at 3.79 Å
Li ×1 at 0.0000 0.0000 0.5000; neighbours 6 Li at 2.91 Å, 6 Bi at 3.25 Å, 2 La at 3.75 Å
La ×1 at 0.0000 0.0000 0.0000; neighbours 6 Bi at 3.32 Å, 8 Li at 3.75–3.79 Å, 6 La at 4.67 Å
Bi ×2 at 0.6667 0.3333 0.7415; neighbours 7 Li at 2.79–3.25 Å, 3 La at 3.32 Å
Volume 141.6 Å³ per formula unit, formation energy -0.868 eV/atom

K2CdCr4O16
Space group P-1 (No. 2), 23 atoms in the conventional cell
Cell: a = 6.673 Å, b = 7.544 Å, c = 7.595 Å, α = 87.67 °, β = 81.17 °, γ = 69.21 °
K ×2 at 0.2725 0.7869 0.8416; neighbours 9 O at 2.73–3.48 Å
Cr ×2 at 0.2869 0.9940 0.3304; neighbours 4 O at 1.61–1.78 Å
Cr ×2 at 0.7415 0.6953 0.1551; neighbours 4 O at 1.60–1.78 Å
Cd ×1 at 0.0000 0.5000 0.5000; neighbours 6 O at 2.22–2.44 Å
O ×2 at 0.5678 0.9220 0.2441; neighbours 2 Cr at 1.78 Å, 1 K at 2.78 Å
O ×2 at 0.2136 0.2094 0.4100; neighbours 1 Cr at 1.63 Å, 1 Cd at 2.22 Å
O ×2 at 0.2493 0.8491 0.4840; neighbours 1 Cr at 1.62 Å, 1 K at 2.76 Å
O ×2 at 0.1570 0.9878 0.1708; neighbours 1 Cr at 1.61 Å, 2 K at 2.78–2.83 Å
O ×2 at 0.7626 0.5300 0.3083; neighbours 1 Cr at 1.65 Å, 1 Cd at 2.26 Å, 1 K at 2.79 Å
O ×2 at 0.6465 0.6444 0.9903; neighbours 1 Cr at 1.60 Å, 2 K at 2.74–3.34 Å
O ×2 at 0.0252 0.2877 0.9080; neighbours 1 Cr at 1.61 Å, 1 K at 2.73 Å
O ×2 at 0.7431 0.4021 0.7074; neighbours 1 Cd at 2.44 Å, 1 K at 3.48 Å
Volume 353.2 Å³ per formula unit, formation energy -1.382 eV/atom

Mn3Ge5
Space group P-4n2 (No. 118), 32 atoms in the conventional cell
Cell: a = 5.671 Å, c = 13.794 Å
Mn ×2 at 0.5000 0.0000 0.7500; neighbours 10 Ge at 2.38–3.16 Å, 4 Mn at 3.03 Å
Mn ×2 at 0.0000 0.0000 0.0000; neighbours 8 Ge at 2.46–2.53 Å, 4 Mn at 3.08 Å
Mn ×4 at 0.5000 0.0000 0.0866; neighbours 8 Ge at 2.39–2.64 Å, 4 Mn at 3.07 Å
Mn ×4 at 0.0000 0.0000 0.3276; neighbours 8 Ge at 2.36–2.82 Å, 4 Mn at 3.03–3.07 Å
Ge ×4 at 0.6711 0.1711 0.2500; neighbours 5 Mn at 2.36–2.64 Å, 3 Ge at 2.66–2.74 Å
Ge ×8 at 0.1601 0.1948 0.1512; neighbours 5 Mn at 2.38–2.82 Å, 3 Ge at 2.66–2.86 Å
Ge ×8 at 0.3453 0.2302 0.9484; neighbours 5 Mn at 2.43–3.16 Å, 3 Ge at 2.74–2.87 Å
Volume 110.9 Å³ per formula unit, formation energy -0.065 eV/atom

Pt11In5
Space group P2/m (No. 10), 16 atoms in the conventional cell
Cell: a = 5.638 Å, b = 4.040 Å, c = 11.271 Å, β = 91.94 °
In ×2 at 0.7416 0.5000 0.8736; neighbours 12 Pt at 2.78–2.89 Å
In ×2 at 0.7867 0.5000 0.3616; neighbours 10 Pt at 2.72–2.91 Å, 2 In at 3.05 Å
In ×1 at 0.5000 0.0000 0.5000; neighbours 8 Pt at 2.71–2.82 Å, 4 In at 3.05 Å
Pt ×2 at 0.4822 0.0000 0.7473; neighbours 5 In at 2.79–2.85 Å, 7 Pt at 2.80–2.87 Å
Pt ×1 at 0.0000 0.0000 0.5000; neighbours 6 In at 2.80–2.82 Å, 6 Pt at 2.85–2.89 Å
Pt ×1 at 0.0000 0.0000 0.0000; neighbours 8 Pt at 2.79–2.82 Å, 4 In at 2.84 Å
Pt ×2 at 0.9788 0.0000 0.7526; neighbours 4 In at 2.76–2.80 Å, 8 Pt at 2.79–2.88 Å
Pt ×2 at 0.2459 0.5000 0.8794; neighbours 4 In at 2.72–2.84 Å, 8 Pt at 2.80–2.87 Å
Pt ×2 at 0.2746 0.5000 0.3826; neighbours 6 In at 2.71–2.91 Å, 6 Pt at 2.87–2.89 Å
Pt ×1 at 0.5000 0.0000 0.0000; neighbours 8 Pt at 2.80–2.85 Å, 4 In at 2.85 Å
Volume 256.6 Å³ per formula unit, formation energy -0.460 eV/atom

---

Lowest-energy products of mixtures of solids, 0 K

CoS + PbS2 → CoS2 + PbS   -0.71 ± 0.11 eV
YCl3 + SiCl4: no products of lower energy found
3 WCl4 + 4 Y → 3 W + 4 YCl3   -27.68 ± 0.4 eV
CeI3 + RhI3: no products of lower energy found

---

MgCo2S4 polymorphs (±5 kJ/mol)

A) Imma, 118.0 Å³ per formula unit, energy above the lowest 109.8 kJ/mol
   Mg: 6 S at 2.47–2.49 Å
   Co: 4 S at 2.20–2.28 Å
   Co: 6 S at 2.28–2.32 Å
   S: 3 Co at 2.28–2.32 Å, 1 Mg at 2.49 Å
   S: 2 Co at 2.20–2.28 Å, 2 Mg at 2.47 Å
B) Fd-3m, 115.3 Å³ per formula unit, energy above the lowest 0.0 kJ/mol
   Mg: 4 S at 2.40 Å
   Co: 6 S at 2.28 Å
   S: 3 Co at 2.28 Å, 1 Mg at 2.40 Å
C) Imma, 111.3 Å³ per formula unit, energy above the lowest 45.9 kJ/mol
   Mg: 6 S at 2.48–2.55 Å
   Co: 6 S at 2.26–2.28 Å
   Co: 6 S at 2.30 Å
   S: 3 Co at 2.28 Å, 1 Mg at 2.48 Å
   S: 3 Co at 2.26–2.30 Å, 2 Mg at 2.55 Å

---

Bond lengths by coordination number

bond,neighbours,"average length, median (Å)","average length, middle 80% (Å)",crystals,example
Co(III)–S,6,2.28,2.25–2.32,7,LiCoS2